Crystal structure (calculated, machine-learned potential, ±1.2 kcal/mol per atom)

### YbH3O3
Space group P6_3/m (No. 176), 14 atoms in the conventional cell
Cell: a = 6.206 Å, c = 3.455 Å
Yb ×2 at 0.6667 0.3333 0.7500; neighbours 9 O at 2.36–2.43 Å
H ×6 at 0.7225 0.8630 0.7500; neighbours 1 O at 0.96 Å
O ×6 at 0.6021 0.6884 0.7500; neighbours 1 H at 0.96 Å, 3 Yb at 2.36–2.43 Å
Volume 57.6 Å³ per formula unit, formation energy -334 kcal/mol
Same arrangement of atoms: GdH3O3, LuH3O3, SmH3O3, DyH3O3